# Crystal structures (computed, ±0.07 eV/atom)

### CuSi7N10
Space group Pc (No. 7), 36 atoms in the conventional cell
Cell: a = 6.613 Å, b = 6.864 Å, c = 9.605 Å, β = 103.80 °
Cu ×2 at 0.9540 0.4075 0.6728; neighbours 3 N at 2.02–2.09 Å
Si ×2 at 0.5438 0.4818 0.8245; neighbours 4 N at 1.70–1.78 Å, 1 Si at 2.54 Å
Si ×2 at 0.3491 0.5178 0.0214; neighbours 4 N at 1.69–1.76 Å, 1 Si at 2.54 Å
Si ×2 at 0.1157 0.8995 0.0742; neighbours 4 N at 1.71–1.76 Å
Si ×2 at 0.6590 0.8620 0.9907; neighbours 4 N at 1.68–1.75 Å
Si ×2 at 0.8472 0.1181 0.8114; neighbours 4 N at 1.70–1.80 Å
Si ×2 at 0.3019 0.1227 0.8829; neighbours 4 N at 1.70–1.73 Å
Si ×2 at 0.4862 0.8667 0.6869; neighbours 4 N at 1.70–1.73 Å
N ×2 at 0.7537 0.3496 0.8063; neighbours 2 Si at 1.70 Å, 1 Cu at 2.09 Å
N ×2 at 0.5567 0.6362 0.9716; neighbours 3 Si at 1.68–1.76 Å
N ×2 at 0.3257 0.3682 0.8697; neighbours 3 Si at 1.70–1.78 Å
N ×2 at 0.1489 0.6570 0.0458; neighbours 2 Si at 1.69–1.71 Å, 1 Cu at 2.02 Å
N ×2 at 0.2905 0.0076 0.7236; neighbours 3 Si at 1.71–1.74 Å
N ×2 at 0.4490 0.6212 0.6727; neighbours 3 Si at 1.70–1.73 Å
N ×2 at 0.8829 0.8807 0.1313; neighbours 3 Si at 1.75–1.80 Å, 1 Cu at 2.05 Å
N ×2 at 0.0777 0.0707 0.9370; neighbours 3 Si at 1.72–1.74 Å
N ×2 at 0.7009 0.9166 0.8243; neighbours 3 Si at 1.71–1.73 Å
N ×2 at 0.4994 0.0415 0.0224; neighbours 3 Si at 1.70–1.73 Å
Volume 211.7 Å³ per formula unit, formation energy -0.898 eV/atom

### CuSiN2
Space group Pbca (No. 61), 64 atoms in the conventional cell
Cell: a = 4.997 Å, b = 10.000 Å, c = 12.941 Å
Cu ×8 at 0.2140 0.4756 0.9376; neighbours 4 N at 1.95–2.16 Å
Cu ×8 at 0.2685 0.7723 0.8099; neighbours 4 N at 1.98–2.13 Å
Si ×8 at 0.1698 0.5298 0.6869; neighbours 4 N at 1.73 Å
Si ×8 at 0.2796 0.7856 0.5617; neighbours 4 N at 1.72–1.75 Å
N ×8 at 0.1575 0.9760 0.7956; neighbours 2 Si at 1.74 Å, 2 Cu at 1.95–2.12 Å
N ×8 at 0.1250 0.7757 0.9529; neighbours 2 Si at 1.72–1.74 Å, 2 Cu at 1.98–2.16 Å
N ×8 at 0.1984 0.9547 0.5779; neighbours 2 Si at 1.73–1.75 Å, 2 Cu at 1.95–2.08 Å
N ×8 at 0.1692 0.7027 0.6723; neighbours 2 Si at 1.74 Å, 2 Cu at 1.98–2.13 Å
Volume 40.4 Å³ per formula unit, formation energy -0.387 eV/atom

### CuSi2N3
Space group Cmc2_1 (No. 36), 24 atoms in the conventional cell
Cell: a = 9.192 Å, b = 5.286 Å, c = 4.860 Å
Cu ×4 at 0.0000 0.6437 0.9999; neighbours 4 N at 2.05–2.28 Å
Si ×8 at 0.6676 0.6602 0.9912; neighbours 4 N at 1.68–1.76 Å
N ×8 at 0.6991 0.6401 0.3477; neighbours 3 Si at 1.76 Å, 1 Cu at 2.28 Å
N ×4 at 0.5000 0.2355 0.4102; neighbours 2 Si at 1.68 Å, 2 Cu at 2.05 Å
Volume 59.0 Å³ per formula unit, formation energy -0.874 eV/atom

### Sr3CuN3
Space group P6_3/m (No. 176), 14 atoms in the conventional cell
Cell: a = 7.517 Å, c = 5.346 Å
Sr ×6 at 0.9232 0.6390 0.2500; neighbours 5 N at 2.56–2.69 Å
Cu ×2 at 0.6667 0.3333 0.7500; neighbours 3 N at 1.89 Å
N ×6 at 0.9035 0.5968 0.7500; neighbours 1 Cu at 1.89 Å, 5 Sr at 2.56–2.69 Å
Volume 130.8 Å³ per formula unit, formation energy -0.290 eV/atom

### Sr2CuN2
Space group I4/mmm (No. 139), 10 atoms in the conventional cell
Cell: a = 3.786 Å, c = 12.653 Å
Sr ×4 at 0.0000 0.0000 0.6520; neighbours 5 N at 2.60–2.68 Å
Cu ×2 at 0.5000 0.5000 0.5000; neighbours 2 N at 1.81 Å
N ×4 at 0.5000 0.5000 0.6428; neighbours 1 Cu at 1.81 Å, 5 Sr at 2.60–2.68 Å
Volume 90.7 Å³ per formula unit, formation energy -0.454 eV/atom

### CuTaN2
Space group R-3m (No. 166), 12 atoms in the conventional cell
Cell: a = 3.133 Å, c = 17.447 Å
Ta ×3 at 0.0000 0.0000 0.5000; neighbours 6 N at 2.09 Å
Cu ×3 at 0.6667 0.3333 0.3333; neighbours 2 N at 1.86 Å
N ×6 at 0.3333 0.6667 0.5601; neighbours 1 Cu at 1.86 Å, 3 Ta at 2.09 Å
Volume 49.4 Å³ per formula unit, formation energy -0.568 eV/atom

### CuThN2
Space group P4/mmm (No. 123), 4 atoms in the conventional cell
Cell: a = 3.954 Å, c = 3.310 Å
Th ×1 at 0.0000 0.0000 0.5000; neighbours 8 N at 2.58 Å
Cu ×1 at 0.5000 0.5000 0.0000; neighbours 4 N at 1.98 Å
N ×2 at 0.5000 0.0000 0.0000; neighbours 2 Cu at 1.98 Å, 4 Th at 2.58 Å
Volume 51.7 Å³ per formula unit, formation energy -0.765 eV/atom

### Cu2TiN3
Space group P4/mmm (No. 123), 6 atoms in the conventional cell
Cell: a = 4.066 Å, c = 4.031 Å
Ti ×1 at 0.0000 0.0000 0.5000; neighbours 6 N at 2.02–2.03 Å
Cu ×2 at 0.0000 0.5000 0.0000; neighbours 4 N at 2.02–2.03 Å
N ×2 at 0.5000 0.0000 0.5000; neighbours 2 Cu at 2.02 Å, 2 Ti at 2.03 Å
N ×1 at 0.0000 0.0000 0.0000; neighbours 2 Ti at 2.02 Å, 4 Cu at 2.03 Å
Volume 66.6 Å³ per formula unit, formation energy 0.147 eV/atom